Crystal structures (computed, ±0.03 eV per atom)

### La3IrBr3
Space group I2_12_12_1 (No. 24), 56 atoms in the conventional cell
Cell: a = 12.060 Å, b = 12.089 Å, c = 12.115 Å
La ×8 at 0.8887 0.8619 0.3751; neighbours 4 Br at 3.15–3.20 Å
La ×8 at 0.3752 0.8885 0.8620; neighbours 4 Br at 3.14–3.20 Å
La ×8 at 0.3611 0.8746 0.3878; neighbours 4 Br at 3.14–3.20 Å
Ir ×8 at 0.1249 0.8749 0.3750
Br ×8 at 0.3658 0.6251 0.8833; neighbours 4 La at 3.14–3.20 Å
Br ×8 at 0.1250 0.3840 0.8665; neighbours 4 La at 3.14–3.20 Å
Br ×8 at 0.3839 0.8666 0.1250; neighbours 4 La at 3.14–3.20 Å
Volume 220.8 Å³ per formula unit, formation energy −11.09 eV per formula unit

---

### IrOs2Br
Space group Fm-3m (No. 225), 16 atoms in the conventional cell
Cell: a = 6.247 Å
Ir ×4 at 0.0000 0.0000 0.0000; neighbours 6 Br at 3.12 Å
Os ×8 at 0.7500 0.7500 0.7500; neighbours 4 Br at 2.71 Å
Br ×4 at 0.0000 0.0000 0.5000; neighbours 8 Os at 2.71 Å, 6 Ir at 3.12 Å
Volume 60.9 Å³ per formula unit, formation energy 5.74 eV per formula unit

---

### PbIrBr
Space group Pmm2 (No. 25), 3 atoms in the conventional cell
Cell: a = 3.796 Å, b = 5.016 Å, c = 3.823 Å
Ir ×1 at 0.0000 0.0000 0.0490; neighbours 2 Br at 2.56 Å, 2 Pb at 2.67 Å
Pb ×1 at 0.5000 0.0000 0.5417; neighbours 2 Ir at 2.67 Å, 4 Br at 3.44 Å
Br ×1 at 0.0000 0.5000 0.9092; neighbours 2 Ir at 2.56 Å, 4 Pb at 3.44 Å
Volume 72.8 Å³ per formula unit, formation energy 0.67 eV per formula unit

---

### Sc12Ir3Br16
Space group P-1 (No. 2), 31 atoms in the conventional cell
Cell: a = 8.868 Å, b = 10.504 Å, c = 11.089 Å, α = 116.63 °, β = 102.39 °, γ = 101.77 °
Sc ×2 at 0.0755 0.2454 0.3442; neighbours 4 Br at 2.67–3.35 Å
Sc ×2 at 0.7740 0.5375 0.3096; neighbours 4 Br at 2.64–3.04 Å
Sc ×2 at 0.2871 0.7572 0.6564; neighbours 4 Br at 2.67–3.11 Å
Sc ×2 at 0.1359 0.5375 0.3104; neighbours 4 Br at 2.66–3.42 Å
Sc ×2 at 0.3945 0.3411 0.2480; neighbours 4 Br at 2.74–2.79 Å
Sc ×2 at 0.4545 0.2881 0.5242; neighbours 4 Br at 2.74 Å
Ir ×1 at 0.0000 0.5000 0.5000; neighbours 2 Ir at 3.02 Å
Ir ×2 at 0.3405 0.5001 0.4985; neighbours 2 Ir at 2.82–3.02 Å
Br ×2 at 0.4021 0.7571 0.9069; neighbours 3 Sc at 2.75–2.79 Å
Br ×2 at 0.1999 0.9962 0.7970; neighbours 2 Sc at 2.67 Å
Br ×2 at 0.3377 0.0692 0.2369; neighbours 4 Sc at 2.74–3.35 Å
Br ×2 at 0.5497 0.4361 0.8189; neighbours 4 Sc at 2.74–3.42 Å
Br ×2 at 0.3107 0.8424 0.4539; neighbours 3 Sc at 2.74–2.80 Å
Br ×2 at 0.1629 0.1544 0.5354; neighbours 3 Sc at 2.72–2.76 Å
Br ×2 at 0.9205 0.5857 0.1426; neighbours 2 Sc at 2.64–2.66 Å
Br ×2 at 0.9365 0.7563 0.9073; neighbours 3 Sc at 2.76 Å
Volume 846.9 Å³ per formula unit, formation energy −49.85 eV per formula unit

---

### IrSe3Br9
Space group P2_1/c (No. 14), 52 atoms in the conventional cell
Cell: a = 8.532 Å, b = 12.665 Å, c = 16.030 Å, β = 117.93 °
Ir ×4 at 0.6986 0.7391 0.1293; neighbours 3 Se at 2.38–2.42 Å, 3 Br at 2.48–2.52 Å
Se ×4 at 0.6843 0.6787 0.2688; neighbours 2 Br at 2.33 Å, 1 Ir at 2.42 Å
Se ×4 at 0.7063 0.5681 0.0694; neighbours 2 Br at 2.31–2.35 Å, 1 Ir at 2.38 Å
Se ×4 at 0.7306 0.8279 0.0045; neighbours 2 Br at 2.31–2.33 Å, 1 Ir at 2.42 Å
Br ×4 at 0.3773 0.7273 0.0073; neighbours 1 Ir at 2.52 Å
Br ×4 at 0.6331 0.8985 0.1995; neighbours 1 Ir at 2.50 Å
Br ×4 at 0.0142 0.7475 0.2522; neighbours 1 Ir at 2.48 Å
Br ×4 at 0.3895 0.6692 0.2381; neighbours 1 Se at 2.33 Å
Br ×4 at 0.7609 0.4995 0.2864; neighbours 1 Se at 2.34 Å
Br ×4 at 0.6573 0.5898 0.9135; neighbours 1 Se at 2.35 Å
Br ×4 at 0.9912 0.5021 0.1348; neighbours 1 Se at 2.31 Å
Br ×4 at 0.0166 0.7915 0.0290; neighbours 1 Se at 2.33 Å
Br ×4 at 0.7526 0.0068 0.0364; neighbours 1 Se at 2.31 Å
Volume 382.6 Å³ per formula unit, formation energy −2.77 eV per formula unit

---

### Ir2Se9Br6
Space group I4_1/a (No. 88), 136 atoms in the conventional cell, origin choice 2
Cell: a = 12.385 Å, c = 24.753 Å
Ir ×16 at 0.1390 0.3586 0.3921; neighbours 3 Se at 2.39 Å, 3 Br at 2.49–2.52 Å
Se ×16 at 0.0332 0.3428 0.4730; neighbours 2 Se at 2.38–2.44 Å, 1 Ir at 2.40 Å
Se ×16 at 0.8588 0.4174 0.4579; neighbours 2 Se at 2.36–2.38 Å
Se ×16 at 0.3300 0.8289 0.8747; neighbours 2 Se at 2.36–2.47 Å, 1 Ir at 2.39 Å
Se ×16 at 0.4958 0.8923 0.8294; neighbours 2 Se at 2.35–2.47 Å, 1 Ir at 2.39 Å
Se ×8 at 0.5000 0.7500 0.7664; neighbours 2 Se at 2.35 Å
Br ×16 at 0.7710 0.8763 0.8155; neighbours 1 Ir at 2.51 Å
Br ×16 at 0.2962 0.3522 0.4548; neighbours 1 Ir at 2.49 Å
Br ×16 at 0.1283 0.5602 0.4061; neighbours 1 Ir at 2.52 Å
Volume 474.6 Å³ per formula unit, formation energy −4.04 eV per formula unit

---

### IrSe3Br9
Space group P-1 (No. 2), 26 atoms in the conventional cell
Cell: a = 7.821 Å, b = 8.296 Å, c = 13.145 Å, α = 81.77 °, β = 84.74 °, γ = 67.27 °
Ir ×2 at 0.7252 0.7696 0.7527; neighbours 3 Se at 2.40 Å, 3 Br at 2.48–2.53 Å
Se ×2 at 0.8681 0.9169 0.6230; neighbours 2 Br at 2.32–2.34 Å, 1 Ir at 2.40 Å
Se ×2 at 0.8486 0.8480 0.8905; neighbours 2 Br at 2.32–2.35 Å, 1 Ir at 2.40 Å
Se ×2 at 0.9701 0.4852 0.7484; neighbours 2 Br at 2.33 Å, 1 Ir at 2.40 Å
Br ×2 at 0.4258 0.0247 0.7506; neighbours 1 Ir at 2.48 Å
Br ×2 at 0.6190 0.5930 0.9000; neighbours 1 Ir at 2.53 Å
Br ×2 at 0.6050 0.6332 0.6319; neighbours 1 Ir at 2.51 Å
Br ×2 at 0.7449 0.9402 0.4648; neighbours 1 Se at 2.32 Å
Br ×2 at 0.7414 0.2172 0.6421; neighbours 1 Se at 2.34 Å
Br ×2 at 0.1046 0.9160 0.8217; neighbours 1 Se at 2.35 Å
Br ×2 at 0.6581 0.1230 0.9353; neighbours 1 Se at 2.32 Å
Br ×2 at 0.1626 0.5050 0.6049; neighbours 1 Se at 2.33 Å
Br ×2 at 0.1720 0.4453 0.8789; neighbours 1 Se at 2.34 Å
Volume 389.0 Å³ per formula unit, formation energy −2.84 eV per formula unit

---

### Tb6IrBr10
Space group P-1 (No. 2), 17 atoms in the conventional cell
Cell: a = 7.234 Å, b = 9.057 Å, c = 9.073 Å, α = 108.83 °, β = 97.15 °, γ = 106.44 °
Tb ×2 at 0.9785 0.3070 0.0987; neighbours 5 Br at 2.82–3.02 Å
Tb ×2 at 0.6245 0.8566 0.8157; neighbours 5 Br at 2.81–3.01 Å
Tb ×2 at 0.1250 0.0435 0.7469; neighbours 5 Br at 2.89–2.98 Å
Ir ×1 at 0.0000 0.0000 0.0000
Br ×2 at 0.5526 0.1821 0.9124; neighbours 4 Tb at 2.97–3.02 Å
Br ×2 at 0.7333 0.9146 0.5366; neighbours 3 Tb at 2.89–2.98 Å
Br ×2 at 0.0918 0.3715 0.8224; neighbours 3 Tb at 2.91–2.97 Å
Br ×2 at 0.1979 0.7295 0.6370; neighbours 3 Tb at 2.92–3.00 Å
Br ×2 at 0.6262 0.5294 0.7201; neighbours 2 Tb at 2.81 Å
Volume 524.2 Å³ per formula unit, formation energy −30.96 eV per formula unit